## Crystal structure (computed, ±3 kJ/mol per atom)

NiLaCrO6
Space group Cm (No. 8), 18 atoms in the conventional cell
Cell: a = 9.093 Å, b = 5.299 Å, c = 6.252 Å, β = 133.01 °
La ×2 at 0.0956 0.0000 0.7217
Cr ×2 at 0.2891 0.0000 0.4229
Ni ×2 at 0.0788 0.5000 0.0071
O ×2 at 0.5753 0.0000 0.6927
O ×4 at 0.3761 0.7771 0.7634
O ×2 at 0.0640 0.0000 0.2996
O ×4 at 0.2820 0.2564 0.2441
Volume 110.1 Å³ per formula unit, formation energy -1653 kJ/mol